Crystal structures (computed, from a machine-learned potential, ±6 kJ/mol per atom)

DyNpRu2
Space group Fm-3m (No. 225), 16 atoms in the conventional cell
Cell: a = 6.725 Å
Dy ×4 at 0.0000 0.0000 0.0000; neighbours 8 Ru at 2.91 Å, 6 Np at 3.36 Å, 12 Dy at 4.76 Å
Np ×4 at 0.0000 0.0000 0.5000; neighbours 8 Ru at 2.91 Å, 6 Dy at 3.36 Å
Ru ×8 at 0.7500 0.2500 0.7500; neighbours 4 Np at 2.91 Å, 4 Dy at 2.91 Å, 6 Ru at 3.36 Å
Volume 76.0 Å³ per formula unit, formation energy -106 kJ/mol
Same arrangement of atoms: LuTaOs2, MgPaTc2, PmPt2In, SmPd2Bi

---

Dy2O3
Space group C2/m (No. 12), 30 atoms in the conventional cell
Cell: a = 13.871 Å, b = 3.489 Å, c = 8.598 Å, β = 100.08 °
Dy ×4 at 0.1353 0.5000 0.9877; neighbours 7 O at 2.23–2.54 Å
Dy ×4 at 0.1901 0.5000 0.6374; neighbours 7 O at 2.23–2.69 Å
Dy ×4 at 0.0328 0.0000 0.3136; neighbours 7 O at 2.18–3.14 Å
O ×4 at 0.3721 0.5000 0.2172; neighbours 5 Dy at 2.24–2.47 Å
O ×4 at 0.2934 0.5000 0.8764; neighbours 5 Dy at 2.23–3.14 Å
O ×2 at 0.5000 0.0000 0.5000; neighbours 6 Dy at 2.46–2.69 Å
O ×4 at 0.4714 0.0000 0.8432; neighbours 4 Dy at 2.20–2.39 Å
O ×4 at 0.1746 0.0000 0.4704; neighbours 4 Dy at 2.18–2.25 Å
Volume 68.3 Å³ per formula unit, formation energy -1858 kJ/mol